## Crystal structures (computed, ±3 kJ/mol per atom)

### SrV2P2O10
Space group Fdd2 (No. 43), 120 atoms in the conventional cell
Cell: a = 11.996 Å, b = 15.855 Å, c = 7.186 Å
Sr ×8 at 0.0000 0.0000 0.0016
V ×16 at 0.8594 0.3679 0.1489
P ×16 at 0.0003 0.2907 0.5074
O ×16 at 0.2385 0.0994 0.4257
O ×16 at 0.1018 0.2677 0.0192
O ×16 at 0.4855 0.3475 0.8358
O ×16 at 0.2466 0.1688 0.7594
O ×16 at 0.1044 0.2346 0.4943
Volume 170.8 Å³ per formula unit, formation energy -4035 kJ/mol

### SrV3P4O17
Space group P2_12_12_1 (No. 19), 100 atoms in the conventional cell
Cell: a = 7.548 Å, b = 10.046 Å, c = 16.248 Å
Sr ×4 at 0.9940 0.5587 0.3230
V ×4 at 0.2149 0.6751 0.1506
V ×4 at 0.2078 0.7523 0.4961
V ×4 at 0.7161 0.6729 0.1536
P ×4 at 0.2956 0.9398 0.0397
P ×4 at 0.3054 0.8609 0.3120
P ×4 at 0.2901 0.4369 0.4605
P ×4 at 0.3039 0.3631 0.1895
O ×4 at 0.4974 0.4341 0.4677
O ×4 at 0.5003 0.3715 0.2247
O ×4 at 0.2391 0.8624 0.1159
O ×4 at 0.2115 0.7484 0.2668
O ×4 at 0.2810 0.6140 0.0406
O ×4 at 0.2192 0.4956 0.2117
O ×4 at 0.0028 0.7766 0.4728
O ×4 at 0.3215 0.8347 0.4019
O ×4 at 0.2310 0.5776 0.4393
O ×4 at 0.9965 0.3321 0.6647
O ×4 at 0.7168 0.2532 0.7653
O ×4 at 0.4972 0.3331 0.6428
O ×4 at 0.7374 0.1445 0.6144
O ×4 at 0.7203 0.5046 0.7067
O ×4 at 0.7779 0.3886 0.5392
O ×4 at 0.3095 0.3425 0.0989
O ×4 at 0.2427 0.0828 0.0596
Volume 308.0 Å³ per formula unit, formation energy -6448 kJ/mol

### SrV2P2O9
Space group Pnma (No. 62), 56 atoms in the conventional cell
Cell: a = 14.196 Å, b = 6.519 Å, c = 7.480 Å
Sr ×4 at 0.7190 0.2500 0.8778
V ×4 at 0.5000 0.0000 0.0000
V ×4 at 0.3818 0.7500 0.6536
P ×4 at 0.9382 0.2500 0.8551
P ×4 at 0.6894 0.7500 0.8873
O ×8 at 0.3741 0.0602 0.1038
O ×4 at 0.4886 0.2500 0.8292
O ×4 at 0.9443 0.7500 0.6240
O ×4 at 0.7496 0.7500 0.7166
O ×8 at 0.3734 0.4369 0.6378
O ×4 at 0.9874 0.7500 0.0020
O ×4 at 0.7347 0.2500 0.5341
Volume 173.0 Å³ per formula unit, formation energy -3816 kJ/mol